Reaction energies between solids at 0 K (calculated, from a machine-learned potential)

Re2O7 + 3 Y2O3 = 2 Y3ReO8   −208 ± 40 kJ/mol
5 AuF3 + 2 PrF3 = Pr2Au5F21   −94 ± 20 kJ/mol
CsF + BrF5 = CsBrF6   −62 ± 6 kJ/mol
3 CsI + 2 ErI3 = Cs3Er2I9   −132 ± 10 kJ/mol
6 TiO2 + BaO = BaTi6O13   −191 ± 30 kJ/mol
2 SnS2 + 3 Na2S = Na6Sn2S7   −183 ± 30 kJ/mol
Nb2O5 + 4 TeO2 = Nb2Te4O13   −16 ± 60 kJ/mol
7 SrO + 4 MnO2 = Sr7Mn4O15   −563 ± 40 kJ/mol